Relaxed crystal structures (computed, machine-learned potential, ±1.2 kcal/mol per atom)

CeDy3
Space group I4/mmm (No. 139), 8 atoms in the conventional cell
Cell: a = 5.000 Å, c = 9.958 Å
Ce ×2 at 0.5000 0.5000 0.5000; neighbours 12 Dy at 3.53 Å, 4 Ce at 5.00 Å
Dy ×4 at 0.5000 0.0000 0.7500; neighbours 4 Ce at 3.53 Å, 8 Dy at 3.53 Å
Dy ×2 at 0.5000 0.5000 0.0000; neighbours 8 Dy at 3.53 Å, 4 Ce at 3.54 Å
Volume 124.5 Å³ per formula unit, formation energy 4 kcal/mol
Same arrangement of atoms: CeTm3, VPd3, ScOs3, RbNp3

Cs3Li2Cl5
Space group Imm2 (No. 44), 20 atoms in the conventional cell
Cell: a = 4.120 Å, b = 23.678 Å, c = 5.769 Å
Cs ×4 at 0.0000 0.8766 0.2623; neighbours 9 Cl at 3.51–3.99 Å
Cs ×2 at 0.5000 0.5000 0.2596; neighbours 8 Cl at 3.48–3.55 Å
Li ×4 at 0.0000 0.7157 0.2807; neighbours 4 Cl at 2.30–2.38 Å
Cl ×4 at 0.5000 0.7586 0.1743; neighbours 3 Li at 2.35–2.38 Å, 3 Cs at 3.51–3.99 Å
Cl ×4 at 0.0000 0.6186 0.2548; neighbours 1 Li at 2.30 Å, 6 Cs at 3.48–3.58 Å
Cl ×2 at 0.0000 0.5000 0.7585; neighbours 8 Cs at 3.54–3.57 Å
Volume 281.4 Å³ per formula unit, formation energy −516 kcal/mol

MgVF5
Space group P2_1/c (No. 14), 28 atoms in the conventional cell
Cell: a = 5.005 Å, b = 9.563 Å, c = 7.404 Å, β = 109.53 °
Mg ×4 at 0.5275 0.0130 0.7259; neighbours 6 F at 1.92–2.18 Å
V ×4 at 0.1078 0.7582 0.8749; neighbours 6 F at 1.86–2.02 Å
F ×4 at 0.4113 0.8841 0.8907; neighbours 1 V at 1.91 Å, 1 Mg at 1.95 Å
F ×4 at 0.3573 0.6074 0.9913; neighbours 1 V at 1.91 Å, 2 Mg at 2.02–2.09 Å
F ×4 at 0.1362 0.4041 0.7379; neighbours 1 V at 1.86 Å, 1 Mg at 1.92 Å
F ×4 at 0.2112 0.1400 0.6602; neighbours 1 V at 1.90 Å, 1 Mg at 1.92 Å
F ×4 at 0.1604 0.6731 0.6399; neighbours 2 V at 2.00 Å, 1 Mg at 2.18 Å
Volume 83.5 Å³ per formula unit, formation energy −554 kcal/mol

Sr4Cu4CeY3Ru2O20
Space group P4mm (No. 99), 34 atoms in the conventional cell
Cell: a = 3.821 Å, c = 28.199 Å
Sr ×1 at 0.5000 0.5000 0.4258; neighbours 12 O at 2.71–2.91 Å
Sr ×1 at 0.0000 0.0000 0.9186; neighbours 12 O at 2.68–3.01 Å
Sr ×1 at 0.0000 0.0000 0.0769; neighbours 12 O at 2.71–2.86 Å
Sr ×1 at 0.5000 0.5000 0.5825; neighbours 12 O at 2.67–3.05 Å
Ce ×1 at 0.5000 0.5000 0.2932; neighbours 8 O at 2.26–2.46 Å
Y ×1 at 0.0000 0.0000 0.7911; neighbours 8 O at 2.23–2.56 Å
Y ×1 at 0.0000 0.0000 0.2037; neighbours 8 O at 2.32–2.42 Å
Y ×1 at 0.5000 0.5000 0.7094; neighbours 8 O at 2.23–2.57 Å
Cu ×1 at 0.0000 0.0000 0.3559; neighbours 5 O at 1.92–2.13 Å
Cu ×1 at 0.5000 0.5000 0.8538; neighbours 5 O at 1.91–2.23 Å
Cu ×1 at 0.5000 0.5000 0.1448; neighbours 5 O at 1.92–2.16 Å
Cu ×1 at 0.0000 0.0000 0.6469; neighbours 5 O at 1.91–2.25 Å
Ru ×1 at 0.5000 0.5000 0.9999; neighbours 6 O at 1.89–1.93 Å
Ru ×1 at 0.0000 0.0000 0.5003; neighbours 6 O at 1.88–1.95 Å
O ×2 at 0.5000 0.0000 0.3480; neighbours 2 Cu at 1.92 Å, 2 Ce at 2.46 Å, 2 Sr at 2.91 Å
O ×2 at 0.0000 0.5000 0.8517; neighbours 2 Cu at 1.91 Å, 2 Y at 2.56 Å, 2 Sr at 2.68 Å
O ×2 at 0.0000 0.5000 0.1510; neighbours 2 Cu at 1.92 Å, 2 Y at 2.42 Å, 2 Sr at 2.83 Å
O ×2 at 0.5000 0.0000 0.6484; neighbours 2 Cu at 1.91 Å, 2 Y at 2.57 Å, 2 Sr at 2.67 Å
O ×1 at 0.0000 0.0000 0.4312; neighbours 1 Ru at 1.95 Å, 1 Cu at 2.13 Å, 4 Sr at 2.71 Å
O ×1 at 0.5000 0.5000 0.9327; neighbours 1 Ru at 1.89 Å, 1 Cu at 2.23 Å, 4 Sr at 2.73 Å
O ×1 at 0.5000 0.5000 0.0683; neighbours 1 Ru at 1.93 Å, 1 Cu at 2.16 Å, 4 Sr at 2.71 Å
O ×1 at 0.0000 0.0000 0.5671; neighbours 1 Ru at 1.88 Å, 1 Cu at 2.25 Å, 4 Sr at 2.74 Å
O ×2 at 0.5000 0.0000 0.2505; neighbours 2 Ce at 2.26 Å, 2 Y at 2.32 Å
O ×2 at 0.0000 0.5000 0.7501; neighbours 4 Y at 2.23 Å
O ×2 at 0.0000 0.5000 0.0012; neighbours 2 Ru at 1.91 Å, 4 Sr at 2.86–3.01 Å
O ×2 at 0.5000 0.0000 0.4980; neighbours 2 Ru at 1.91 Å, 4 Sr at 2.79–3.05 Å
Volume 411.7 Å³ per formula unit, formation energy −1862 kcal/mol

AlGaAs2
Space group R3m (No. 160), 12 atoms in the conventional cell
Cell: a = 3.996 Å, c = 19.568 Å
Al ×3 at 0.0000 0.0000 0.9997; neighbours 4 As at 2.44 Å
Ga ×3 at 0.6667 0.3333 0.8335; neighbours 4 As at 2.45 Å
As ×3 at 0.3333 0.6667 0.7914; neighbours 1 Al at 2.45 Å, 3 Ga at 2.45 Å
As ×3 at 0.6667 0.3333 0.9586; neighbours 3 Al at 2.44 Å, 1 Ga at 2.45 Å
Volume 90.2 Å³ per formula unit, formation energy −51 kcal/mol
Same arrangement of atoms: Zn2TeSe, CdHgSe2, ZnHgTe2, AgInSe2

Zn2Cu2O5
Space group Pc (No. 7), 18 atoms in the conventional cell
Cell: a = 3.401 Å, b = 5.679 Å, c = 10.159 Å, β = 92.38 °
Zn ×2 at 0.5643 0.8397 0.6273; neighbours 4 O at 1.91–2.01 Å
Zn ×2 at 0.4744 0.4991 0.3998; neighbours 6 O at 2.04–2.27 Å
Cu ×2 at 0.9791 0.0494 0.8828; neighbours 5 O at 1.79–2.20 Å
Cu ×2 at 0.9412 0.7102 0.1293; neighbours 5 O at 1.83–2.44 Å
O ×2 at 0.9681 0.7443 0.9468; neighbours 2 Cu at 1.85–1.87 Å, 2 Zn at 2.21–2.27 Å
O ×2 at 0.0731 0.0209 0.1734; neighbours 2 Cu at 1.87–2.20 Å, 2 Zn at 1.92–1.94 Å
O ×2 at 0.9644 0.6449 0.3081; neighbours 2 Cu at 1.85–1.89 Å, 2 Zn at 2.10 Å
O ×2 at 0.4895 0.8933 0.4328; neighbours 2 Cu at 1.79–1.82 Å, 2 Zn at 2.01–2.26 Å
O ×2 at 0.5501 0.5075 0.5996; neighbours 2 Cu at 1.83–2.44 Å, 2 Zn at 1.91–2.04 Å
Volume 98.0 Å³ per formula unit, formation energy −199 kcal/mol

MgCo5P8O28
Space group P1 (No. 1), 42 atoms in the conventional cell
Cell: a = 7.021 Å, b = 7.708 Å, c = 9.834 Å, α = 73.43 °, β = 89.17 °, γ = 86.62 °
Mg ×1 at 0.1616 0.4445 0.2575; neighbours 5 O at 1.88–2.45 Å
Co ×1 at 0.7865 0.8693 0.4289; neighbours 4 O at 1.80–1.90 Å
Co ×1 at 0.7120 0.8658 0.9360; neighbours 5 O at 1.84–2.06 Å
Co ×1 at 0.5036 0.4995 0.9998; neighbours 6 O at 1.82–2.07 Å
Co ×1 at 0.3066 0.1293 0.0533; neighbours 5 O at 2.00–2.11 Å
Co ×1 at 0.2374 0.1179 0.6046; neighbours 4 O at 1.76–1.97 Å
P ×1 at 0.8525 0.2126 0.9853; neighbours 4 O at 1.50–1.58 Å
P ×1 at 0.8243 0.1855 0.6943; neighbours 4 O at 1.46–1.62 Å
P ×1 at 0.7131 0.5692 0.2569; neighbours 4 O at 1.48–1.59 Å
P ×1 at 0.5194 0.7515 0.6837; neighbours 4 O at 1.50–1.56 Å
P ×1 at 0.4948 0.2429 0.3232; neighbours 4 O at 1.48–1.57 Å
P ×1 at 0.2834 0.4489 0.7435; neighbours 4 O at 1.45–1.61 Å
P ×1 at 0.1733 0.8150 0.2928; neighbours 4 O at 1.49–1.63 Å
P ×1 at 0.1397 0.7909 0.0110; neighbours 4 O at 1.50–1.59 Å
O ×1 at 0.9618 0.7866 0.9247; neighbours 1 P at 1.53 Å, 1 Co at 1.84 Å
O ×1 at 0.9869 0.0791 0.6359; neighbours 1 P at 1.56 Å, 1 Co at 1.81 Å
O ×1 at 0.8936 0.4613 0.2523; neighbours 1 P at 1.48 Å, 1 Mg at 1.88 Å
O ×1 at 0.9250 0.2200 0.8310; neighbours 2 P at 1.58–1.62 Å
O ×1 at 0.7325 0.3877 0.9771; neighbours 1 P at 1.53 Å, 1 Co at 1.82 Å
O ×1 at 0.7553 0.3527 0.5914; neighbours 1 P at 1.46 Å
O ×1 at 0.7097 0.7100 0.3351; neighbours 1 P at 1.50 Å, 1 Co at 1.84 Å
O ×1 at 0.7113 0.7822 0.6112; neighbours 1 P at 1.51 Å, 1 Co at 1.81 Å
O ×1 at 0.6289 0.6578 0.1057; neighbours 1 P at 1.56 Å, 2 Co at 2.06 Å
O ×1 at 0.6466 0.0969 0.3706; neighbours 1 P at 1.48 Å, 1 Co at 1.90 Å
O ×1 at 0.7219 0.0513 0.0322; neighbours 1 P at 1.55 Å, 1 Co at 1.93 Å
O ×1 at 0.5469 0.7222 0.8448; neighbours 1 P at 1.55 Å, 2 Co at 1.98–2.03 Å
O ×1 at 0.6743 0.0483 0.7610; neighbours 1 P at 1.54 Å, 1 Co at 1.90 Å
O ×1 at 0.5609 0.4296 0.3348; neighbours 2 P at 1.57–1.59 Å
O ×1 at 0.4580 0.5673 0.6684; neighbours 2 P at 1.56–1.61 Å
O ×1 at 0.3338 0.9360 0.2389; neighbours 1 P at 1.50 Å, 1 Co at 2.00 Å
O ×1 at 0.4288 0.2899 0.1672; neighbours 1 P at 1.54 Å, 2 Co at 2.04–2.11 Å, 1 Mg at 2.45 Å
O ×1 at 0.2667 0.9429 0.9459; neighbours 1 P at 1.50 Å, 1 Co at 2.04 Å
O ×1 at 0.3689 0.8969 0.6195; neighbours 1 P at 1.50 Å, 1 Co at 1.86 Å
O ×1 at 0.3614 0.3596 0.8973; neighbours 1 P at 1.56 Å, 2 Co at 1.99–2.04 Å
O ×1 at 0.3050 0.2245 0.4043; neighbours 1 P at 1.54 Å, 1 Co at 1.97 Å, 1 Mg at 2.10 Å
O ×1 at 0.3004 0.2956 0.6718; neighbours 1 P at 1.54 Å, 1 Co at 1.76 Å
O ×1 at 0.2214 0.6188 0.3615; neighbours 1 P at 1.49 Å, 1 Mg at 1.97 Å
O ×1 at 0.2459 0.6029 0.0570; neighbours 1 P at 1.54 Å, 1 Co at 2.07 Å, 1 Mg at 2.10 Å
O ×1 at 0.0495 0.8178 0.1535; neighbours 2 P at 1.59–1.63 Å
O ×1 at 0.1065 0.5599 0.7313; neighbours 1 P at 1.45 Å
O ×1 at 0.0332 0.9011 0.3805; neighbours 1 P at 1.54 Å, 1 Co at 1.80 Å
O ×1 at 0.0267 0.1998 0.0742; neighbours 1 P at 1.50 Å, 1 Co at 2.03 Å
Volume 509.2 Å³ per formula unit, formation energy −2009 kcal/mol

Al2Fe2Bi2O9
Space group Pbam (No. 55), 30 atoms in the conventional cell
Cell: a = 7.897 Å, b = 8.281 Å, c = 5.854 Å
Al ×4 at 0.3566 0.1578 0.5000; neighbours 4 O at 1.73–1.80 Å
Fe ×4 at 0.5000 0.5000 0.2631; neighbours 6 O at 1.95–2.05 Å
Bi ×4 at 0.1819 0.3219 0.0000; neighbours 4 O at 2.13–2.39 Å
O ×8 at 0.3737 0.2838 0.2509; neighbours 1 Al at 1.80 Å, 1 Fe at 2.05 Å, 1 Bi at 2.13 Å
O ×4 at 0.1521 0.0629 0.0000; neighbours 2 Fe at 2.02 Å, 2 Bi at 2.16–2.39 Å
O ×2 at 0.0000 0.5000 0.5000; neighbours 2 Al at 1.73 Å
O ×4 at 0.1447 0.0911 0.5000; neighbours 1 Al at 1.76 Å, 2 Fe at 1.95 Å
Volume 191.4 Å³ per formula unit, formation energy −733 kcal/mol

---

Crystal structures of Ce3Dy (±3 kJ/mol)

A) Pm-3m, 128.4 Å³ per formula unit, relative energy 0.0 kJ/mol; a = 5.045 Å
   Ce (0.500, 0.000, 0.000): 14 Ce at 3.57–5.05 Å, 4 Dy at 3.57 Å
   Dy (0.500, 0.500, 0.500): 12 Ce at 3.57 Å

B) I4/mmm, 128.1 Å³ per formula unit, relative energy 0.0 kJ/mol; a = 5.033 Å, c = 10.111 Å
   Ce (0.500, 0.000, 0.750): 14 Ce at 3.56–5.06 Å, 4 Dy at 3.57 Å
   Ce (0.500, 0.500, 0.000): 4 Dy at 3.56 Å, 12 Ce at 3.57–5.03 Å
   Dy (0.500, 0.500, 0.500): 12 Ce at 3.56 Å

---

Relaxed crystal structure (±0.03 eV/atom)

### CeDy4S7
Space group Cm (No. 8), 24 atoms in the conventional cell
Cell: a = 12.953 Å, b = 3.832 Å, c = 11.606 Å, β = 104.82 °
Ce ×2 at 0.6130 0.5000 0.4189; neighbours 6 S at 2.77–2.90 Å
Dy ×2 at 0.8001 0.5000 0.1849; neighbours 7 S at 2.72–2.92 Å
Dy ×2 at 0.6977 0.0000 0.8124; neighbours 7 S at 2.72–2.94 Å
Dy ×2 at 0.9984 0.0000 0.9972; neighbours 6 S at 2.66–2.75 Å
Dy ×2 at 0.8873 0.0000 0.5831; neighbours 6 S at 2.67–2.82 Å
S ×2 at 0.7630 0.5000 0.6523; neighbours 4 Dy at 2.75–2.94 Å, 1 Ce at 2.90 Å
S ×2 at 0.7494 0.0000 0.3514; neighbours 3 Dy at 2.82–2.91 Å, 2 Ce at 2.85 Å
S ×2 at 0.6558 0.0000 0.0501; neighbours 5 Dy at 2.75–2.94 Å
S ×2 at 0.8406 0.5000 0.9486; neighbours 5 Dy at 2.75–2.92 Å
S ×2 at 0.9530 0.0000 0.2085; neighbours 3 Dy at 2.66–2.72 Å, 1 Ce at 2.77 Å
S ×2 at 0.5440 0.5000 0.7857; neighbours 4 Dy at 2.67–2.72 Å
S ×2 at 0.9974 0.5000 0.5069; neighbours 2 Dy at 2.67 Å, 2 Ce at 2.78 Å
Volume 278.5 Å³ per formula unit, formation energy −2.379 eV/atom

---

Mixtures of solids and their lowest-energy products at 0 K

DyCl3 + Ce = Dy + CeCl3
Formation energies (eV): DyCl3 -10.495; Ce 0.000; Dy 0.000; CeCl3 -10.972.
ΔE = 1×(0.000) + 1×(-10.972) − 1×(-10.495) − 1×(0.000) ≈ -0.48 ± 0.1 eV

UTe3 + SrTe: no products of lower energy found

3 K2S + 2 Er = 5 K + ErS + KErS2
Formation energies (eV): K2S -3.76; Er 0.00; K 0.00; ErS -4.52; KErS2 -8.74.
ΔE = 5×(0.00) + 1×(-4.52) + 1×(-8.74) − 3×(-3.76) − 2×(0.00) = -1.98 ± 0.4 eV

IrF3 + LiF: no products of lower energy found

OsO2 + Pd: no products of lower energy found

DyI3 + SmI3: no products of lower energy found

---

Crystal structures of K3DyCl6 (±7 meV/atom)

a) Fm-3m, 332.7 Å³ per formula unit, energy above the lowest 100 meV/atom
   K: 6 to 12 Cl at 2.89–3.89 Å
   Dy: 6 Cl at 2.61 Å
   Cl: 1 Dy at 2.61 Å, 5 K at 2.89–3.89 Å
b) P2_1/c, 290.3 Å³ per formula unit, energy above the lowest 0 meV/atom
   K: 8 Cl at 2.96–3.96 Å
   Dy: 6 Cl at 2.60–2.68 Å
   Cl: 1 Dy at 2.60–2.68 Å, 4 K at 2.96–3.96 Å

---

Mixtures of solids and their lowest-energy products at 0 K

DyCl3 + YbCl3: no products of lower energy found
KCl + BaCl2: no products of lower energy found
USe3 + 6 Na -> U + 3 Na2Se   -6.42 ± 0.4 eV
2 WO3 + P2O5 -> W2P2O11   -1.32 ± 0.2 eV

---

DyCl3 + TbCl3: no products of lower energy found
3 MnSe + 2 Er = 3 Mn + Er2Se3   -488 ± 30 kJ/mol
Cr2Se3 + IrSe2: no products of lower energy found
MnCl2 + Sn: no products of lower energy found
Rb2Te + 3 Ag2Te = 2 RbAg3Te2   -106 ± 30 kJ/mol
NiBr2 + Ag: no products of lower energy found
Ho2S3 + Cs = HoS + CsHoS2   -116 ± 20 kJ/mol
3 FeCl3 + 3 Tl = 2 FeCl2 + Tl3FeCl5   -421 ± 30 kJ/mol
CsI + Ce: no products of lower energy found
ZrI4 + CrI3: no products of lower energy found

---

Median bond lengths in relaxed crystals

bond	neighbours	average length, median (Å)	average length, middle 80% (Å)	crystals	example
Dy(III)–Cl	6	2.61	2.60–2.64	19	RbK2DyCl6
Dy(III)–Cl	7	2.70	2.67–2.73	6	CsDy2Cl7